# Relaxed crystal structures (computed, ±1.2 kcal/mol per atom)

Hf9Os4B
Space group P6_3/mmc (No. 194), 28 atoms in the conventional cell
Cell: a = 8.291 Å, c = 8.587 Å
Hf ×12 at 0.8005 0.6010 0.9415; neighbours 1 B at 2.53 Å, 4 Os at 2.91–2.98 Å, 9 Hf at 3.04–3.33 Å
Hf ×6 at 0.4583 0.9166 0.7500; neighbours 2 Os at 2.76 Å, 1 B at 2.99 Å, 10 Hf at 3.10–3.24 Å
B ×2 at 0.6667 0.3333 0.7500; neighbours 9 Hf at 2.53–2.99 Å
Os ×6 at 0.1124 0.2248 0.7500; neighbours 4 Os at 2.69–2.80 Å, 8 Hf at 2.76–2.98 Å
Os ×2 at 0.0000 0.0000 0.0000; neighbours 6 Os at 2.69 Å, 6 Hf at 2.91 Å
Volume 255.6 Å³ per formula unit, formation energy -139 kcal/mol

ZnWP2O7
Space group P-1 (No. 2), 22 atoms in the conventional cell
Cell: a = 5.413 Å, b = 6.342 Å, c = 7.906 Å, α = 92.14 °, β = 90.62 °, γ = 113.26 °
Zn ×2 at 0.6677 0.6819 0.3682; neighbours 5 O at 1.95–2.13 Å
P ×2 at 0.8262 0.6494 0.8638; neighbours 4 O at 1.50–1.59 Å
P ×2 at 0.7949 0.2297 0.4116; neighbours 4 O at 1.49–1.58 Å
W ×2 at 0.6280 0.0848 0.8892; neighbours 4 O at 2.05–2.19 Å, 1 W at 2.27 Å
O ×2 at 0.9739 0.7104 0.0327; neighbours 1 P at 1.51 Å, 1 W at 2.10 Å
O ×2 at 0.7499 0.8350 0.7995; neighbours 1 P at 1.50 Å, 1 W at 2.05 Å
O ×2 at 0.5884 0.4108 0.8522; neighbours 1 P at 1.55 Å, 1 Zn at 2.13 Å, 1 W at 2.19 Å
O ×2 at 0.3820 0.6411 0.5440; neighbours 1 P at 1.52 Å, 2 Zn at 2.04–2.10 Å
O ×2 at 0.9550 0.2031 0.5584; neighbours 1 P at 1.49 Å, 1 Zn at 1.95 Å
O ×2 at 0.9774 0.3858 0.2726; neighbours 2 P at 1.58 Å
O ×2 at 0.3595 0.0060 0.6794; neighbours 1 P at 1.54 Å, 1 Zn at 2.09 Å, 1 W at 2.10 Å
Volume 124.5 Å³ per formula unit, formation energy -529 kcal/mol

ZnC4N8O4
Space group I-42d (No. 122), 68 atoms in the conventional cell
Cell: a = 10.168 Å, c = 13.367 Å
Zn ×4 at 0.5000 0.0000 0.7500; neighbours 4 N at 1.99 Å
C ×8 at 0.7500 0.6841 0.3750; neighbours 2 O at 1.25 Å, 1 C at 1.47 Å
C ×8 at 0.2500 0.0394 0.8750; neighbours 2 N at 1.33 Å, 1 C at 1.47 Å
N ×16 at 0.5357 0.6579 0.5841; neighbours 1 C at 1.33 Å, 1 N at 1.35 Å, 1 Zn at 1.99 Å
N ×16 at 0.6611 0.6954 0.6005; neighbours 2 N at 1.29–1.35 Å
O ×16 at 0.8529 0.7515 0.3704; neighbours 1 C at 1.25 Å
Volume 345.5 Å³ per formula unit, formation energy 38 kcal/mol

SrGd2Al2O7
Space group I4/mmm (No. 139), 24 atoms in the conventional cell
Cell: a = 3.687 Å, c = 19.680 Å
Sr ×2 at 0.0000 0.0000 0.5000; neighbours 12 O at 2.61–2.75 Å
Gd ×4 at 0.5000 0.5000 0.1815; neighbours 9 O at 2.26–2.64 Å
Al ×4 at 0.0000 0.0000 0.0944; neighbours 6 O at 1.85–2.15 Å
O ×8 at 0.5000 0.0000 0.3960; neighbours 2 Al at 1.85 Å, 2 Gd at 2.39 Å, 2 Sr at 2.75 Å
O ×4 at 0.5000 0.5000 0.2964; neighbours 1 Al at 2.15 Å, 5 Gd at 2.26–2.64 Å
O ×2 at 0.5000 0.5000 0.5000; neighbours 2 Al at 1.86 Å, 4 Sr at 2.61 Å
Volume 133.8 Å³ per formula unit, formation energy -1010 kcal/mol

EuRhSi3
Space group I4mm (No. 107), 10 atoms in the conventional cell
Cell: a = 4.181 Å, c = 9.884 Å
Eu ×2 at 0.5000 0.5000 0.4974; neighbours 12 Si at 3.08–3.32 Å, 5 Rh at 3.31–3.45 Å, 4 Eu at 4.18 Å
Si ×2 at 0.5000 0.5000 0.0851; neighbours 1 Rh at 2.36 Å, 4 Si at 2.57 Å, 4 Eu at 3.08 Å
Si ×4 at 0.0000 0.5000 0.2367; neighbours 2 Rh at 2.35 Å, 2 Si at 2.57 Å, 4 Eu at 3.16–3.32 Å
Rh ×2 at 0.0000 0.0000 0.3460; neighbours 5 Si at 2.35 Å, 5 Eu at 3.31–3.45 Å
Volume 86.4 Å³ per formula unit, formation energy -77 kcal/mol

NdCr2Si2
Space group I4/mmm (No. 139), 10 atoms in the conventional cell
Cell: a = 3.954 Å, c = 10.779 Å
Nd ×2 at 0.5000 0.5000 0.5000; neighbours 8 Si at 3.06 Å, 8 Cr at 3.34 Å, 4 Nd at 3.95 Å
Cr ×4 at 0.0000 0.5000 0.2500; neighbours 4 Si at 2.45 Å, 4 Cr at 2.80 Å, 4 Nd at 3.34 Å
Si ×4 at 0.0000 0.0000 0.3845; neighbours 4 Cr at 2.45 Å, 1 Si at 2.49 Å, 4 Nd at 3.06 Å
Volume 84.3 Å³ per formula unit, formation energy -53 kcal/mol

Li2Ni4OF8
Space group Cc (No. 9), 60 atoms in the conventional cell
Cell: a = 8.804 Å, b = 5.030 Å, c = 13.843 Å, β = 90.44 °
Li ×4 at 0.4996 0.5111 0.8447; neighbours 6 F at 1.99–2.04 Å
Li ×4 at 0.4913 0.4806 0.6422; neighbours 1 O at 1.89 Å, 5 F at 1.93–2.29 Å
Ni ×4 at 0.3300 0.0151 0.6811; neighbours 1 O at 1.94 Å, 5 F at 1.99–2.15 Å
Ni ×4 at 0.3361 0.9992 0.9881; neighbours 1 O at 1.93 Å, 5 F at 2.02–2.12 Å
Ni ×4 at 0.1677 0.5081 0.8191; neighbours 6 F at 1.96–2.05 Å
Ni ×4 at 0.1738 0.5225 0.0229; neighbours 1 O at 1.89 Å, 5 F at 1.97–2.15 Å
O ×4 at 0.3344 0.7143 0.0815; neighbours 1 Li at 1.89 Å, 3 Ni at 1.89–1.94 Å
F ×4 at 0.0004 0.3065 0.2527; neighbours 2 Ni at 1.97–2.00 Å, 2 Li at 2.04–2.10 Å
F ×4 at 0.4877 0.8300 0.5842; neighbours 1 Li at 1.93 Å, 3 Ni at 1.99–2.15 Å
F ×4 at 0.3425 0.3298 0.2541; neighbours 2 Ni at 1.96–2.01 Å, 2 Li at 2.02–2.25 Å
F ×4 at 0.3206 0.3511 0.9164; neighbours 3 Ni at 2.03–2.15 Å, 1 Li at 2.04 Å
F ×4 at 0.1793 0.8305 0.5852; neighbours 3 Ni at 1.97–2.12 Å, 1 Li at 1.99 Å
F ×4 at 0.1546 0.1631 0.7536; neighbours 2 Ni at 1.96–1.99 Å, 2 Li at 2.02–2.29 Å
F ×4 at 0.1660 0.1804 0.4141; neighbours 1 Li at 1.99 Å, 3 Ni at 2.02–2.12 Å
F ×4 at 0.0192 0.3604 0.9176; neighbours 3 Ni at 2.02–2.15 Å, 1 Li at 2.03 Å
Volume 153.3 Å³ per formula unit, formation energy -794 kcal/mol

YbYZn2
Space group Fm-3m (No. 225), 16 atoms in the conventional cell
Cell: a = 7.146 Å
Yb ×4 at 0.0000 0.5000 0.0000; neighbours 8 Zn at 3.09 Å, 6 Y at 3.57 Å
Y ×4 at 0.0000 0.0000 0.0000; neighbours 8 Zn at 3.09 Å, 6 Yb at 3.57 Å
Zn ×8 at 0.7500 0.7500 0.7500; neighbours 4 Yb at 3.09 Å, 4 Y at 3.09 Å
Volume 91.2 Å³ per formula unit, formation energy -27 kcal/mol